Relaxed crystal structures (computed, from a machine-learned potential, ±0.05 eV per atom)

RbBa3
Space group I4/mmm (No. 139), 8 atoms in the conventional cell
Cell: a = 6.388 Å, c = 13.292 Å
Rb ×2 at 0.0000 0.0000 0.0000; neighbours 12 Ba at 4.52–4.61 Å
Ba ×4 at 0.0000 0.5000 0.2500; neighbours 8 Ba at 4.52–4.61 Å, 4 Rb at 4.61 Å
Ba ×2 at 0.0000 0.0000 0.5000; neighbours 4 Rb at 4.52 Å, 8 Ba at 4.61 Å
Volume 271.2 Å³ per formula unit, formation energy 0.50 eV per formula unit

---

Dy5Si3
Space group P6_3/mcm (No. 193), 16 atoms in the conventional cell
Cell: a = 8.384 Å, c = 6.279 Å
Dy ×6 at 0.0000 0.7533 0.7500; neighbours 5 Si at 2.88–3.37 Å, 10 Dy at 3.58–3.76 Å
Dy ×4 at 0.6667 0.3333 0.0000; neighbours 6 Si at 3.02 Å, 8 Dy at 3.14–3.58 Å
Si ×6 at 0.3931 0.0000 0.7500; neighbours 9 Dy at 2.88–3.37 Å
Volume 191.1 Å³ per formula unit, formation energy −6.01 eV per formula unit

---

ReFeB
Space group Fmmm (No. 69), 24 atoms in the conventional cell
Cell: a = 4.472 Å, b = 7.446 Å, c = 7.581 Å
Fe ×8 at 0.0000 0.3292 0.5000; neighbours 4 B at 2.28 Å, 3 Fe at 2.53 Å, 8 Re at 2.75–2.86 Å
Re ×8 at 0.5000 0.5000 0.3345; neighbours 4 B at 2.26 Å, 3 Re at 2.51–2.58 Å, 8 Fe at 2.75–2.86 Å
B ×8 at 0.7500 0.2500 0.7500; neighbours 4 Re at 2.26 Å, 4 Fe at 2.28 Å
Volume 31.6 Å³ per formula unit, formation energy −0.43 eV per formula unit

---

BaHfSi3O9
Space group P-6c2 (No. 188), 28 atoms in the conventional cell
Cell: a = 6.738 Å, c = 9.993 Å
Ba ×2 at 0.6667 0.3333 0.5000; neighbours 12 O at 2.76–3.53 Å
Hf ×2 at 0.0000 0.0000 0.5000; neighbours 6 O at 2.07 Å
Si ×6 at 0.6138 0.7239 0.2500; neighbours 4 O at 1.61–1.64 Å
O ×6 at 0.5301 0.9135 0.2500; neighbours 2 Si at 1.63 Å, 2 Ba at 3.53 Å
O ×12 at 0.7537 0.7399 0.3835; neighbours 1 Si at 1.61 Å, 1 Hf at 2.07 Å, 1 Ba at 2.76 Å
Volume 196.5 Å³ per formula unit, formation energy −48.22 eV per formula unit

---

Ag2Sr2MgCuS2O2
Space group Cm (No. 8), 20 atoms in the conventional cell
Cell: a = 5.541 Å, b = 5.537 Å, c = 12.173 Å, β = 91.74 °
Sr ×2 at 0.0576 0.5000 0.8824; neighbours 4 O at 2.63 Å, 4 S at 3.02–3.05 Å
Sr ×2 at 0.0778 0.5000 0.1578; neighbours 4 O at 2.52 Å, 4 S at 3.15 Å
Mg ×2 at 0.6292 0.5000 0.5983; neighbours 1 S at 2.29 Å
Cu ×2 at 0.5683 0.5000 0.0226; neighbours 4 O at 1.96 Å, 1 S at 2.94 Å
Ag ×4 at 0.8565 0.2511 0.4298; neighbours 2 S at 2.64–2.70 Å
S ×2 at 0.5855 0.5000 0.2810; neighbours 4 Ag at 2.64–2.70 Å, 4 Sr at 3.15 Å
S ×2 at 0.5480 0.5000 0.7813; neighbours 1 Mg at 2.29 Å, 1 Cu at 2.94 Å, 4 Sr at 3.02–3.05 Å
O ×4 at 0.8186 0.7501 0.0273; neighbours 2 Cu at 1.96 Å, 4 Sr at 2.52–2.64 Å
Volume 186.6 Å³ per formula unit, formation energy −13.89 eV per formula unit

---

Sb3O4F
Space group P2/c (No. 13), 16 atoms in the conventional cell
Cell: a = 9.341 Å, b = 4.972 Å, c = 5.446 Å, β = 91.27 °
Sb ×4 at 0.1844 0.7241 0.1515; neighbours 3 O at 1.95–2.09 Å, 1 F at 2.33 Å
Sb ×2 at 0.5000 0.1954 0.2500; neighbours 4 O at 2.02–2.20 Å
O ×4 at 0.2606 0.5718 0.4588; neighbours 2 Sb at 1.95 Å
O ×4 at 0.3820 0.9046 0.0837; neighbours 3 Sb at 2.02–2.20 Å
F ×2 at 0.0000 0.4295 0.2500; neighbours 2 Sb at 2.33 Å
Volume 126.4 Å³ per formula unit, formation energy −12.98 eV per formula unit